# Crystal structures (computed, ±1.2 kcal/mol per atom)

### Mo4Co2C
Space group Fd-3m (No. 227), 112 atoms in the conventional cell
Cell: a = 11.230 Å
Co ×32; neighbours 9 Mo at 2.42–2.90 Å, 3 Co at 2.57 Å
Mo ×16; neighbours 6 Co at 2.42 Å, 6 Mo at 2.89 Å
Mo ×48; neighbours 2 C at 2.11 Å, 4 Co at 2.69–2.90 Å, 10 Mo at 2.89–2.98 Å
C ×16; neighbours 6 Mo at 2.11 Å
Volume 88.5 Å³ per formula unit, formation energy -14 kcal/mol
Same arrangement of atoms: Nb4Rh2C, Mo4Fe2C, Zr4Os2C, Nb4Zn2C

### Sr2Mg4La14Ga12O43
Space group P1 (No. 1), 75 atoms in the conventional cell
Cell: a = 5.470 Å, b = 5.489 Å, c = 36.064 Å, α = 86.19 °, β = 85.99 °, γ = 60.73 °
Sr: neighbours 7 O at 2.39–3.19 Å
La: neighbours 7 to 12 O at 2.28–3.41 Å
Mg: neighbours 4 to 5 O at 1.90–2.26 Å
Ga: neighbours 5 to 6 O at 1.93–2.06 Å
O: neighbours 0 to 2 Ga at 1.93–2.06 Å, 0 to 2 Mg at 1.90–2.26 Å, 1 to 4 La at 2.28–3.41 Å, 0 to 2 Sr at 2.39–3.19 Å
Volume 941.6 Å³ per formula unit, formation energy -5192 kcal/mol

### Ta3W3B4
Space group Amm2 (No. 38), 20 atoms in the conventional cell
Cell: a = 3.205 Å, b = 8.619 Å, c = 8.630 Å
Ta ×4; neighbours 4 B at 2.44–2.47 Å, 6 W at 2.75–2.77 Å, 4 Ta at 2.78–3.20 Å
Ta ×2; neighbours 6 B at 2.40–2.45 Å, 6 Ta at 2.78–3.20 Å, 5 W at 3.01–3.20 Å
B ×2; neighbours 1 B at 1.93 Å, 6 W at 2.38–2.44 Å, 2 Ta at 2.45 Å
B ×2; neighbours 1 B at 1.93 Å, 4 W at 2.39 Å, 4 Ta at 2.45–2.47 Å
B ×4; neighbours 1 B at 1.96 Å, 4 Ta at 2.40–2.47 Å, 4 W at 2.41–2.45 Å
W ×2; neighbours 6 B at 2.41–2.44 Å, 5 Ta at 2.75–3.01 Å, 6 W at 3.16–3.21 Å
W ×4; neighbours 6 B at 2.38–2.45 Å, 6 Ta at 2.77–3.20 Å, 5 W at 2.96–3.21 Å
Volume 119.2 Å³ per formula unit, formation energy -114 kcal/mol

### Mg3Co
Space group Fm-3m (No. 225), 16 atoms in the conventional cell
Cell: a = 6.544 Å
Mg ×8; neighbours 10 Mg at 2.83–3.27 Å, 4 Co at 2.83 Å
Mg ×4; neighbours 8 Mg at 2.83 Å, 6 Co at 3.27 Å
Co ×4; neighbours 14 Mg at 2.83–3.27 Å
Volume 70.1 Å³ per formula unit, formation energy 16 kcal/mol
Same arrangement of atoms: V3Fe, Sr3Pa, CsYb3, Eu3Re

### MgTi
Space group P4/nmm (No. 129), 4 atoms in the conventional cell
Cell: a = 2.907 Å, c = 9.235 Å
Mg ×2; neighbours 8 Mg at 2.91–3.23 Å, 4 Ti at 3.16 Å
Ti ×2; neighbours 8 Ti at 2.84–2.91 Å, 4 Mg at 3.16 Å
Volume 39.0 Å³ per formula unit, formation energy 1 kcal/mol
Same arrangement of atoms: TiCd

### Nd2S3O16
Space group P2_1/c (No. 14), 84 atoms in the conventional cell
Cell: a = 12.590 Å, b = 6.971 Å, c = 18.527 Å, β = 131.67 °
Nd ×4; neighbours 8 O at 2.30–2.74 Å
Nd ×4; neighbours 9 O at 2.35–2.73 Å
S ×4; neighbours 4 O at 1.42–1.51 Å
S ×4; neighbours 4 O at 1.46–1.49 Å
S ×4; neighbours 4 O at 1.46 Å
O ×4; neighbours 1 S at 1.47 Å, 1 Nd at 2.38 Å
O ×4; neighbours 1 S at 1.51 Å, 2 Nd at 2.43–2.52 Å
O ×4; neighbours 1 S at 1.49 Å, 1 Nd at 2.44 Å
O ×4; neighbours 1 S at 1.51 Å, 2 Nd at 2.46–2.53 Å
O ×4; neighbours 1 S at 1.42 Å
O ×4; neighbours 1 Nd at 2.74 Å
O ×4; neighbours 1 Nd at 2.68 Å
O ×4; neighbours 1 S at 1.47 Å, 1 Nd at 2.37 Å
O ×4; neighbours 1 S at 1.46 Å, 1 Nd at 2.31 Å
O ×4; neighbours 1 S at 1.46 Å, 1 Nd at 2.35 Å
O ×4; neighbours 1 Nd at 2.69 Å
O ×4; neighbours 1 S at 1.47 Å, 1 Nd at 2.37 Å
O ×4; neighbours 1 S at 1.46 Å, 1 Nd at 2.30 Å
O ×4; neighbours 1 S at 1.47 Å, 1 Nd at 2.38 Å
O ×4; neighbours 1 S at 1.48 Å, 1 Nd at 2.42 Å
O ×4; neighbours 1 Nd at 2.73 Å
Volume 303.7 Å³ per formula unit, formation energy -690 kcal/mol